# Crystal structures (computed, machine-learned potential, ±0.07 eV/atom)

### Ac
Space group R-3m (No. 166), 9 atoms in the conventional cell
Cell: a = 3.981 Å, c = 28.957 Å
Ac ×3 at 0.0000 0.0000 0.0000
Ac ×6 at 0.6667 0.3333 0.1110
Volume 44.2 Å³ per formula unit, formation energy 0.003 eV/atom

---

### AcAg3
Space group P6_3/mmc (No. 194), 8 atoms in the conventional cell
Cell: a = 6.826 Å, c = 4.794 Å
Ac ×2 at 0.3333 0.6667 0.7500
Ag ×6 at 0.1391 0.2782 0.2500
Volume 96.6 Å³ per formula unit, formation energy -0.155 eV/atom

---

### Ac3Ag
Space group I4/mmm (No. 139), 8 atoms in the conventional cell
Cell: a = 5.133 Å, c = 10.894 Å
Ac ×4 at 0.0000 0.5000 0.2500
Ac ×2 at 0.5000 0.5000 0.0000
Ag ×2 at 0.5000 0.5000 0.5000
Volume 143.5 Å³ per formula unit, formation energy 0.126 eV/atom

---

### AcAgAu2
Space group Fm-3m (No. 225), 16 atoms in the conventional cell
Cell: a = 7.204 Å
Ac ×4 at 0.5000 0.5000 0.5000
Ag ×4 at 0.0000 0.0000 0.0000
Au ×8 at 0.2500 0.7500 0.2500
Volume 93.4 Å³ per formula unit, formation energy -0.445 eV/atom